# Crystal structures (computed, ±0.05 eV per atom)

### Cu2GeSe3
Space group Imm2 (No. 44), 12 atoms in the conventional cell
Cell: a = 3.913 Å, b = 11.677 Å, c = 5.580 Å
Cu ×4 at 0.5000 0.3345 0.7615
Ge ×2 at 0.0000 0.5000 0.2279
Se ×4 at 0.5000 0.1688 0.5055
Se ×2 at 0.5000 0.5000 0.5002
Volume 127.5 Å³ per formula unit, formation energy -2.11 eV per formula unit

### Cu8GeSe6
Space group Cc (No. 9), 60 atoms in the conventional cell
Cell: a = 7.261 Å, b = 12.602 Å, c = 11.676 Å, β = 90.64 °
Cu ×4 at 0.4797 0.3102 0.9483
Cu ×4 at 0.7153 0.0924 0.9568
Cu ×4 at 0.2761 0.1006 0.9528
Cu ×4 at 0.5028 0.0238 0.5817
Cu ×4 at 0.2878 0.2370 0.5681
Cu ×4 at 0.9974 0.4684 0.8388
Cu ×4 at 0.1803 0.2739 0.7817
Cu ×4 at 0.7999 0.2680 0.8353
Ge ×4 at 0.4947 0.4973 0.6953
Se ×4 at 0.0441 0.3214 0.9602
Se ×4 at 0.0009 0.0013 0.4966
Se ×4 at 0.9968 0.3287 0.5907
Se ×4 at 0.5067 0.3182 0.7426
Se ×4 at 0.7290 0.0892 0.7475
Se ×4 at 0.2689 0.0854 0.7437
Volume 267.1 Å³ per formula unit, formation energy -3.97 eV per formula unit

### SrCu2GeSe4
Space group Ama2 (No. 40), 32 atoms in the conventional cell
Cell: a = 10.740 Å, b = 10.649 Å, c = 6.520 Å
Sr ×4 at 0.5000 0.0000 0.0074
Cu ×8 at 0.6295 0.2147 0.4129
Ge ×4 at 0.7500 0.8533 0.4130
Se ×4 at 0.7500 0.0499 0.2445
Se ×8 at 0.5779 0.7464 0.2700
Se ×4 at 0.2500 0.1030 0.7658
Volume 186.4 Å³ per formula unit, formation energy -6.96 eV per formula unit

### CuY3GeSe7
Space group P6_3 (No. 173), 24 atoms in the conventional cell
Cell: a = 10.228 Å, c = 5.995 Å
Y ×6 at 0.6436 0.7777 0.7480
Cu ×2 at 0.0000 0.0000 0.1984
Ge ×2 at 0.3333 0.6667 0.3314
Se ×6 at 0.4823 0.9063 0.4959
Se ×2 at 0.6667 0.3333 0.4452
Se ×6 at 0.1017 0.2636 0.2181
Volume 271.5 Å³ per formula unit, formation energy -18.34 eV per formula unit

### Sm3Cu4Ge4
Space group Immm (No. 71), 22 atoms in the conventional cell
Cell: a = 4.243 Å, b = 6.646 Å, c = 14.011 Å
Sm ×2 at 0.0000 0.5000 0.5000
Sm ×4 at 0.0000 0.0000 0.3681
Cu ×8 at 0.0000 0.8123 0.1674
Ge ×4 at 0.0000 0.5000 0.2837
Ge ×4 at 0.5000 0.8113 0.5000
Volume 197.5 Å³ per formula unit, formation energy -7.82 eV per formula unit

### SmCuGe
Space group P-6m2 (No. 187), 3 atoms in the conventional cell
Cell: a = 4.194 Å, c = 3.903 Å
Sm ×1 at 0.6667 0.3333 0.0000
Cu ×1 at 0.0000 0.0000 0.5000
Ge ×1 at 0.3333 0.6667 0.5000
Volume 59.4 Å³ per formula unit, formation energy -2.16 eV per formula unit

### Sm2CuGe6
Space group Cm (No. 8), 18 atoms in the conventional cell
Cell: a = 21.324 Å, b = 4.001 Å, c = 4.166 Å, β = 90.46 °
Sm ×2 at 0.7786 0.0000 0.5135
Sm ×2 at 0.6128 0.5000 0.5067
Cu ×2 at 0.5560 0.0000 0.0364
Ge ×2 at 0.9972 0.5000 0.5183
Ge ×2 at 0.8826 0.5000 0.4429
Ge ×2 at 0.9959 0.0000 0.9419
Ge ×2 at 0.8818 0.0000 0.0238
Ge ×2 at 0.6653 0.0000 0.0032
Ge ×2 at 0.7364 0.5000 0.0132
Volume 177.7 Å³ per formula unit, formation energy -4.55 eV per formula unit

### SmCu2Ge2
Space group I4/mmm (No. 139), 10 atoms in the conventional cell
Cell: a = 4.073 Å, c = 10.196 Å
Sm ×2 at 0.5000 0.5000 0.5000
Cu ×4 at 0.5000 0.0000 0.7500
Ge ×4 at 0.0000 0.0000 0.6206
Volume 84.6 Å³ per formula unit, formation energy -3.10 eV per formula unit


# Crystal structures (±1.2 kcal/mol per atom)

SrCu9Ge4
Space group I4/mcm (No. 140), 56 atoms in the conventional cell
Cell: a = 8.221 Å, c = 11.910 Å
Sr ×4 at 0.5000 0.5000 0.2500; neighbours 16 Cu at 3.39–3.45 Å, 8 Ge at 3.40 Å
Cu ×16 at 0.8814 0.3814 0.1792; neighbours 4 Ge at 2.46–2.59 Å, 6 Cu at 2.54–2.76 Å, 2 Sr at 3.39 Å
Cu ×16 at 0.2970 0.4369 0.5000; neighbours 6 Cu at 2.47–2.72 Å, 4 Ge at 2.57–2.64 Å, 2 Sr at 3.45 Å
Cu ×4 at 0.5000 0.0000 0.5000; neighbours 8 Cu at 2.50–2.54 Å, 4 Ge at 2.52 Å
Ge ×16 at 0.6782 0.1782 0.1204; neighbours 9 Cu at 2.46–2.64 Å, 1 Ge at 2.87 Å, 2 Sr at 3.40 Å
Volume 201.2 Å³ per formula unit, formation energy -64 kcal/mol
Same arrangement of atoms: PrNi9Ge4, BaCu9Sn4, SrCu9Sn4, BaCu9Ge4

SrCuGe
Space group P-6m2 (No. 187), 3 atoms in the conventional cell
Cell: a = 4.192 Å, c = 4.555 Å
Sr ×1 at 0.6667 0.3333 0.5000; neighbours 6 Ge at 3.32 Å, 6 Cu at 3.32 Å, 8 Sr at 4.19–4.55 Å
Cu ×1 at 0.0000 0.0000 0.0000; neighbours 3 Ge at 2.42 Å, 6 Sr at 3.32 Å
Ge ×1 at 0.3333 0.6667 0.0000; neighbours 3 Cu at 2.42 Å, 6 Sr at 3.32 Å
Volume 69.3 Å³ per formula unit, formation energy -29 kcal/mol
Same arrangement of atoms: BeZrB, CaZnSi, SrMgSi, BaPdAs

Tb2CuGe4
Space group Amm2 (No. 38), 14 atoms in the conventional cell
Cell: a = 3.960 Å, b = 4.051 Å, c = 16.796 Å
Tb ×2 at 0.5000 0.5000 0.3951; neighbours 10 Ge at 2.97–3.15 Å, 1 Cu at 3.66 Å, 6 Tb at 3.96–4.05 Å
Tb ×2 at 0.0000 0.0000 0.1040; neighbours 10 Ge at 3.04–3.32 Å, 4 Cu at 3.09 Å, 6 Tb at 3.96–4.05 Å
Cu ×2 at 0.5000 0.5000 0.1773; neighbours 5 Ge at 2.33–2.45 Å, 5 Tb at 3.09–3.66 Å
Ge ×2 at 0.5000 0.5000 0.0384; neighbours 1 Cu at 2.33 Å, 2 Ge at 2.50 Å, 6 Tb at 3.04–3.15 Å
Ge ×2 at 0.0000 0.0000 0.4476; neighbours 2 Ge at 2.50 Å, 6 Tb at 2.97–3.32 Å
Ge ×2 at 0.5000 0.0000 0.2597; neighbours 2 Cu at 2.45 Å, 4 Ge at 2.83 Å, 4 Tb at 3.04–3.28 Å
Ge ×2 at 0.0000 0.5000 0.2599; neighbours 2 Cu at 2.42 Å, 4 Ge at 2.83 Å, 4 Tb at 3.01–3.31 Å
Volume 134.7 Å³ per formula unit, formation energy -107 kcal/mol